Relaxed crystal structure (calculated, machine-learned potential, ±1.2 kcal/mol per atom)

### Mg11C2N10
Space group P4_2/mnm (No. 136), 46 atoms in the conventional cell
Cell: a = 13.000 Å, c = 3.147 Å
Mg ×2 at 0.0000 0.0000 0.5000; neighbours 6 N at 2.23–2.28 Å
Mg ×8 at 0.4857 0.2938 0.5000; neighbours 5 N at 2.03–2.38 Å
Mg ×4 at 0.1603 0.1603 0.5000; neighbours 4 N at 2.08–2.19 Å
Mg ×8 at 0.8841 0.4033 0.5000; neighbours 4 N at 2.07–2.64 Å
C ×4 at 0.8092 0.1908 0.5000; neighbours 2 N at 1.22 Å
N ×4 at 0.5862 0.4138 0.5000; neighbours 6 Mg at 2.03–2.23 Å
N ×8 at 0.9813 0.6848 0.5000; neighbours 5 Mg at 2.07–2.16 Å
N ×4 at 0.7431 0.2569 0.5000; neighbours 1 C at 1.22 Å, 4 Mg at 2.19–2.64 Å
N ×4 at 0.8760 0.1240 0.5000; neighbours 1 C at 1.23 Å, 5 Mg at 2.28–2.38 Å
Volume 265.9 Å³ per formula unit, formation energy -382 kcal/mol